## Mixtures of solids and their lowest-energy products at 0 K (calculated)

EuI2 + 2 Na = Eu + 2 NaI   -5 ± 2 kcal/mol
EuS + Hf: no products of lower energy found
P3N5 + BN: no products of lower energy found
2 AgI + Sn = 2 Ag + SnI2   -6 ± 2 kcal/mol
Y2O3 + Sn: no products of lower energy found
PrF3 + IrF4: no products of lower energy found
NaCl + Ga: no products of lower energy found
TiS2 + ReS2: no products of lower energy found